AgHO2 polymorphs (computed, ±7 meV/atom)

A) Cm, 53.5 Å³ per formula unit, energy above the lowest 0 meV/atom
   Ag: 2 O at 2.08 Å
   H: 1 O at 0.97 Å
   H: 1 O at 0.97 Å
   O: 1 H at 0.97 Å, 2 Ag at 2.08 Å
   O: 1 O at 1.21 Å
   O: 1 H at 0.97 Å, 2 Ag at 2.08 Å
B) P1, 53.4 Å³ per formula unit, energy above the lowest 0 meV/atom
   Ag: 2 O at 2.08 Å
   Ag: 2 O at 2.08 Å
   H: 1 O at 0.97 Å
   H: 1 O at 0.97 Å
   O: 1 H at 0.97 Å, 2 Ag at 2.08 Å
   O: 1 O at 1.21 Å
   O: 1 H at 0.97 Å, 2 Ag at 2.08 Å
   O: 1 O at 1.21 Å

Relaxed crystal structures (±0.03 eV per atom)

### AgIn5S8
Space group F-43m (No. 216), 56 atoms in the conventional cell
Cell: a = 10.776 Å
In ×4 at 0.0000 0.0000 0.5000
In ×16 at 0.8808 0.6192 0.6192
Ag ×4 at 0.2500 0.7500 0.7500
S ×16 at 0.8827 0.3827 0.6173
S ×16 at 0.6340 0.8660 0.8660
Volume 312.8 Å³ per formula unit, formation energy -9.83 eV per formula unit

---

### AgInS2
Space group I-42d (No. 122), 16 atoms in the conventional cell
Cell: a = 5.855 Å, c = 11.213 Å
In ×4 at 0.5000 0.5000 0.0000
Ag ×4 at 0.5000 0.0000 0.7500
S ×8 at 0.2363 0.2500 0.6250
Volume 96.1 Å³ per formula unit, formation energy -2.24 eV per formula unit

---

### AgInS2
Space group C2/m (No. 12), 8 atoms in the conventional cell
Cell: a = 6.490 Å, b = 3.742 Å, c = 6.540 Å, β = 90.47 °
In ×2 at 0.5000 0.5000 0.0000
Ag ×2 at 0.5000 0.5000 0.5000
S ×4 at 0.3346 0.0000 0.2267
Volume 79.4 Å³ per formula unit, formation energy -1.92 eV per formula unit

---

### AgInSeS
Space group I2_12_12_1 (No. 24), 16 atoms in the conventional cell
Cell: a = 5.888 Å, b = 6.050 Å, c = 11.448 Å
In ×4 at 0.0000 0.7500 0.8758
Ag ×4 at 0.5000 0.2500 0.8905
Se ×4 at 0.7481 0.0000 0.7500
S ×4 at 0.2500 0.9783 0.0000
Volume 101.9 Å³ per formula unit, formation energy -2.14 eV per formula unit

Relaxed crystal structure (±0.7 kcal/mol per atom)

### Rb2AgInF6
Space group Fm-3m (No. 225), 40 atoms in the conventional cell
Cell: a = 8.865 Å
Rb ×8 at 0.7500 0.7500 0.2500
In ×4 at 0.5000 0.0000 0.5000
Ag ×4 at 0.0000 0.0000 0.5000
F ×24 at 0.0000 0.0000 0.2315
Volume 174.2 Å³ per formula unit, formation energy -596 kcal/mol

Isostructural AAg2In, A = Eu, Tb, Er, Yb and Lu, Fm-3m (No. 225) (±5 kJ/mol per atom)

| compound | a (Å) | volume per formula unit (Å³) | formation energy (kJ/mol) |
| --- | --- | --- | --- |
| EuAg2In | 7.114 | 90.0 | -107 |
| TbAg2In | 6.898 | 82.0 | -159 |
| ErAg2In | 6.843 | 80.1 | -160 |
| YbAg2In | 6.927 | 83.1 | -124 |
| LuAg2In | 6.797 | 78.5 | -145 |

Relaxed crystal structure (±0.7 kcal/mol per atom)

AgInS2
Space group P3m1 (No. 156), 4 atoms in the conventional cell
Cell: a = 4.072 Å, c = 6.744 Å
In ×1; neighbours 4 S at 2.35–2.56 Å
Ag ×1; neighbours 4 S at 2.48–2.60 Å
S ×1; neighbours 3 In at 2.56 Å, 1 Ag at 2.60 Å
S ×1; neighbours 1 In at 2.35 Å, 3 Ag at 2.48 Å
Volume 96.9 Å³ per formula unit, formation energy −40 kcal/mol
Same arrangement of atoms: ZnCdSe2, CuInSe2, CdMnSe2, ZnCdS2

Relaxed crystal structures (±1.2 kcal/mol per atom)

### MgAg2In
Space group Fm-3m (No. 225), 16 atoms in the conventional cell
Cell: a = 6.627 Å
Mg ×4 at 0.0000 0.0000 0.0000; neighbours 8 Ag at 2.87 Å, 6 In at 3.31 Å
In ×4 at 0.5000 0.5000 0.5000; neighbours 8 Ag at 2.87 Å, 6 Mg at 3.31 Å
Ag ×8 at 0.7500 0.7500 0.7500; neighbours 4 In at 2.87 Å, 4 Mg at 2.87 Å, 6 Ag at 3.31 Å
Volume 72.8 Å³ per formula unit, formation energy -17 kcal/mol
Same arrangement of atoms: RhAuZn2, MnCu2Sb, TiOs2Al, Li2PtGe

### LiAlH8N4
Space group P2_1/c (No. 14), 56 atoms in the conventional cell
Cell: a = 7.448 Å, b = 8.729 Å, c = 11.409 Å, β = 127.72 °
Li ×4 at 0.1567 0.0654 0.3753; neighbours 4 N at 1.95–2.08 Å
Al ×4 at 0.1366 0.2583 0.6159; neighbours 4 N at 1.82–1.87 Å
H ×4 at 0.7427 0.8478 0.0296; neighbours 1 N at 1.01 Å
H ×4 at 0.0069 0.7976 0.1400; neighbours 1 N at 1.01 Å
H ×4 at 0.6209 0.1172 0.9624
H ×4 at 0.3426 0.8111 0.7785
H ×4 at 0.6215 0.2459 0.6691
H ×4 at 0.5150 0.0767 0.9022
H ×4 at 0.3136 0.9982 0.2327; neighbours 1 N at 1.01 Å
H ×4 at 0.4496 0.1340 0.3524; neighbours 1 N at 1.02 Å
N ×4 at 0.8567 0.7734 0.0409; neighbours 2 H at 1.01 Å, 1 Al at 1.82 Å, 1 Li at 2.08 Å
N ×4 at 0.8948 0.1449 0.5806; neighbours 1 N at 1.29 Å, 1 Al at 1.87 Å, 1 Li at 2.00 Å
N ×4 at 0.0833 0.4296 0.1663; neighbours 1 N at 1.29 Å, 1 Al at 1.86 Å, 1 Li at 1.95 Å
N ×4 at 0.2910 0.0999 0.2652; neighbours 2 H at 1.01 Å, 1 Al at 1.83 Å, 1 Li at 2.05 Å
Volume 146.7 Å³ per formula unit, formation energy -60 kcal/mol

Relaxed crystal structures (±0.05 eV per atom)

AgInTe2
Space group C2/m (No. 12), 48 atoms in the conventional cell
Cell: a = 6.009 Å, b = 5.969 Å, c = 35.365 Å, β = 94.55 °
In ×4 at 0.8549 0.0000 0.2247; neighbours 6 Te at 2.86–3.29 Å
In ×4 at 0.3132 0.0000 0.1327; neighbours 6 Te at 2.98–3.15 Å
In ×4 at 0.7719 0.0000 0.0449; neighbours 6 Te at 2.98–3.11 Å
Ag ×4 at 0.1116 0.0000 0.6111; neighbours 6 Te at 2.91–3.10 Å, 1 Ag at 3.14 Å
Ag ×4 at 0.6022 0.0000 0.6959; neighbours 6 Te at 2.92–3.05 Å
Ag ×4 at 0.8831 0.5000 0.5388; neighbours 6 Te at 2.84–3.04 Å, 2 Ag at 3.14–3.18 Å
Te ×4 at 0.3523 0.0000 0.2174; neighbours 5 In at 2.99–3.02 Å, 1 Ag at 3.05 Å
Te ×4 at 0.8125 0.0000 0.1314; neighbours 6 In at 2.98–3.29 Å
Te ×4 at 0.2711 0.0000 0.0434; neighbours 6 In at 2.98–3.15 Å
Te ×4 at 0.1036 0.0000 0.6941; neighbours 1 In at 2.86 Å, 5 Ag at 2.94–3.02 Å
Te ×4 at 0.5973 0.0000 0.6134; neighbours 6 Ag at 2.84–3.10 Å
Te ×4 at 0.8761 0.0000 0.5346; neighbours 6 Ag at 2.92–3.04 Å, 1 Te at 2.97 Å
Volume 105.4 Å³ per formula unit, formation energy -0.72 eV per formula unit

---

CoMn5O12
Space group C2/m (No. 12), 36 atoms in the conventional cell
Cell: a = 4.917 Å, b = 8.548 Å, c = 8.988 Å, β = 90.06 °
Mn ×4 at 0.5000 0.3334 0.0000; neighbours 6 O at 1.90 Å
Mn ×4 at 0.0000 0.3333 0.5000; neighbours 6 O at 1.90 Å
Mn ×2 at 0.0000 0.5000 0.0000; neighbours 6 O at 1.90 Å
Co ×2 at 0.0000 0.0000 0.5000; neighbours 6 O at 1.88 Å
O ×8 at 0.3353 0.3347 0.6052; neighbours 1 Co at 1.88 Å, 2 Mn at 1.90 Å
O ×8 at 0.3335 0.1667 0.8938; neighbours 3 Mn at 1.90 Å
O ×4 at 0.6666 0.5000 0.1062; neighbours 3 Mn at 1.90 Å
O ×4 at 0.3309 0.0000 0.6050; neighbours 1 Co at 1.88 Å, 2 Mn at 1.90 Å
Volume 188.9 Å³ per formula unit, formation energy -29.13 eV per formula unit

---

Ba7Sn3Te3Se10
Space group Pnma (No. 62), 92 atoms in the conventional cell
Cell: a = 12.919 Å, b = 25.117 Å, c = 9.242 Å
Ba ×8 at 0.3063 0.0324 0.8829; neighbours 6 Se at 3.35–3.57 Å, 3 Te at 3.54–3.68 Å
Ba ×8 at 0.0194 0.1589 0.9129; neighbours 6 Se at 3.29–3.85 Å, 2 Te at 3.50–3.67 Å
Ba ×4 at 0.1401 0.7500 0.6041; neighbours 6 Se at 3.29–3.43 Å, 2 Te at 3.44–3.69 Å
Ba ×8 at 0.3427 0.6520 0.9178; neighbours 6 Se at 3.20–4.15 Å, 2 Te at 3.40–3.77 Å
Sn ×4 at 0.2620 0.7500 0.1981; neighbours 4 Se at 2.47–2.54 Å
Sn ×8 at 0.0444 0.5536 0.7999; neighbours 3 Se at 2.51–2.52 Å, 1 Te at 2.73 Å
Te ×8 at 0.0759 0.0444 0.6788; neighbours 1 Sn at 2.73 Å, 5 Ba at 3.54–3.77 Å
Te ×4 at 0.4011 0.7500 0.6768; neighbours 6 Ba at 3.40–3.69 Å
Se ×8 at 0.2783 0.1674 0.8317; neighbours 1 Sn at 2.47 Å, 5 Ba at 3.43–4.15 Å
Se ×8 at 0.0934 0.6214 0.6131; neighbours 1 Sn at 2.51 Å, 3 Ba at 3.29–3.35 Å
Se ×4 at 0.4552 0.7500 0.1462; neighbours 1 Sn at 2.54 Å, 5 Ba at 3.33–3.55 Å
Se ×4 at 0.1571 0.7500 0.9690; neighbours 1 Sn at 2.51 Å, 5 Ba at 3.38–3.47 Å
Se ×8 at 0.1597 0.5700 0.0139; neighbours 1 Sn at 2.51 Å, 4 Ba at 3.26–3.57 Å
Se ×8 at 0.3570 0.5732 0.6459; neighbours 1 Sn at 2.52 Å, 4 Ba at 3.20–3.50 Å
Volume 749.8 Å³ per formula unit, formation energy -37.26 eV per formula unit

---

Be2CoN2O6F8
Space group P1 (No. 1), 38 atoms in the conventional cell
Cell: a = 4.375 Å, b = 9.096 Å, c = 14.167 Å, α = 90.88 °, β = 92.19 °, γ = 99.88 °
Be ×1 at 0.0463 0.5601 0.9792; neighbours 4 F at 1.55–1.58 Å
Be ×1 at 0.3253 0.9691 0.5485; neighbours 4 F at 1.43–1.63 Å
Be ×1 at 0.5446 0.5598 0.9800; neighbours 4 F at 1.55–1.58 Å
Be ×1 at 0.9716 0.1102 0.5560; neighbours 3 F at 1.49–1.54 Å, 1 O at 1.68 Å
Co ×1 at 0.3030 0.4197 0.5046; neighbours 4 O at 1.62–1.67 Å
Co ×1 at 0.9917 0.0091 0.9429; neighbours 4 O at 1.60–1.93 Å
N ×1 at 0.0978 0.6606 0.7065; neighbours 2 F at 1.34–1.36 Å
N ×1 at 0.6152 0.8389 0.3553; neighbours 2 F at 1.33–1.36 Å
N ×1 at 0.8658 0.2162 0.1890; neighbours 2 F at 1.34 Å
N ×1 at 0.6309 0.2787 0.7377; neighbours 2 F at 1.35 Å
O ×1 at 0.1029 0.2938 0.5741; neighbours 1 Co at 1.67 Å, 1 Be at 1.68 Å
O ×1 at 0.2771 0.9783 0.1955; neighbours 1 O at 1.21 Å
O ×1 at 0.7206 0.5053 0.2585; neighbours 1 O at 1.21 Å
O ×1 at 0.8770 0.9858 0.8339; neighbours 1 Co at 1.60 Å
O ×1 at 0.6018 0.5108 0.5635; neighbours 1 Co at 1.62 Å
O ×1 at 0.0678 0.9051 0.1486; neighbours 1 O at 1.21 Å
O ×1 at 0.8302 0.5949 0.2019; neighbours 1 O at 1.21 Å
O ×1 at 0.1435 0.1720 0.9848; neighbours 1 Co at 1.61 Å
O ×1 at 0.0677 0.5249 0.4637; neighbours 1 Co at 1.62 Å
O ×1 at 0.3538 0.9137 0.9510; neighbours 1 O at 1.30 Å, 1 Co at 1.93 Å
O ×1 at 0.4230 0.3290 0.4176; neighbours 1 Co at 1.62 Å
O ×1 at 0.5962 0.9803 0.0000; neighbours 1 O at 1.30 Å, 1 Co at 1.92 Å
F ×1 at 0.3688 0.7398 0.3190; neighbours 1 N at 1.36 Å
F ×1 at 0.2862 0.7764 0.7493; neighbours 1 N at 1.34 Å
F ×1 at 0.9131 0.3327 0.7778; neighbours 1 N at 1.35 Å
F ×1 at 0.8259 0.1869 0.2806; neighbours 1 N at 1.34 Å
F ×1 at 0.3117 0.5810 0.0577; neighbours 2 Be at 1.56 Å
F ×1 at 0.1248 0.0238 0.6318; neighbours 2 Be at 1.54–1.62 Å
F ×1 at 0.2816 0.5432 0.9016; neighbours 2 Be at 1.55 Å
F ×1 at 0.1134 0.0425 0.4714; neighbours 2 Be at 1.54–1.63 Å
F ×1 at 0.8380 0.6855 0.9710; neighbours 2 Be at 1.58 Å
F ×1 at 0.3633 0.8167 0.5399; neighbours 1 Be at 1.43 Å
F ×1 at 0.7538 0.4386 0.9896; neighbours 2 Be at 1.55 Å
F ×1 at 0.6262 0.0920 0.5542; neighbours 2 Be at 1.49–1.57 Å
F ×1 at 0.1484 0.3040 0.1895; neighbours 1 N at 1.35 Å
F ×1 at 0.4691 0.2217 0.8120; neighbours 1 N at 1.35 Å
F ×1 at 0.8400 0.6465 0.7587; neighbours 1 N at 1.36 Å
F ×1 at 0.7819 0.7522 0.4027; neighbours 1 N at 1.33 Å
Volume 277.4 Å³ per formula unit, formation energy -18.47 eV per formula unit

---

Li2AuZn
Space group Fm-3m (No. 225), 16 atoms in the conventional cell
Cell: a = 6.093 Å
Li ×8 at 0.2500 0.7500 0.7500; neighbours 4 Zn at 2.64 Å, 4 Au at 2.64 Å, 6 Li at 3.05 Å
Zn ×4 at 0.5000 0.5000 0.0000; neighbours 8 Li at 2.64 Å, 6 Au at 3.05 Å
Au ×4 at 0.5000 0.5000 0.5000; neighbours 8 Li at 2.64 Å, 6 Zn at 3.05 Å
Volume 56.6 Å³ per formula unit, formation energy -1.24 eV per formula unit
Same arrangement of atoms: MnCo2Si, V2MoW, AgAuCd2, Sc2RuAg

---

Sr2CaO12
Space group P1 (No. 1), 15 atoms in the conventional cell
Cell: a = 4.698 Å, b = 6.821 Å, c = 8.109 Å, α = 102.05 °, β = 90.24 °, γ = 109.57 °
Sr ×1 at 0.7308 0.9410 0.7823; neighbours 9 O at 2.46–3.12 Å
Sr ×1 at 0.2784 0.0358 0.1860; neighbours 9 O at 2.33–3.12 Å
Ca ×1 at 0.0230 0.5231 0.5241; neighbours 10 O at 2.30–2.80 Å
O ×1 at 0.2047 0.8824 0.8965; neighbours 1 O at 1.50 Å, 3 Sr at 2.33–2.59 Å
O ×1 at 0.8553 0.1864 0.5892; neighbours 1 O at 1.34 Å, 1 Ca at 2.34 Å, 1 Sr at 2.46 Å
O ×1 at 0.8318 0.1494 0.0949; neighbours 1 O at 1.34 Å, 3 Sr at 2.59–2.62 Å
O ×1 at 0.2782 0.7473 0.3340; neighbours 1 O at 1.35 Å, 1 Ca at 2.43 Å, 1 Sr at 2.51 Å
O ×1 at 0.1874 0.8528 0.7077; neighbours 1 O at 1.50 Å, 1 Ca at 2.30 Å, 2 Sr at 2.46 Å
O ×1 at 0.9182 0.3185 0.7432; neighbours 1 O at 1.34 Å, 1 Ca at 2.43 Å, 1 Sr at 2.52 Å
O ×1 at 0.8383 0.1569 0.2610; neighbours 1 O at 1.34 Å, 2 Sr at 2.50 Å, 1 Ca at 2.80 Å
O ×1 at 0.9918 0.7485 0.3342; neighbours 1 O at 1.35 Å, 1 Ca at 2.43 Å, 1 Sr at 2.52 Å
O ×1 at 0.5299 0.5372 0.5899; neighbours 1 O at 1.33 Å, 2 Ca at 2.40 Å, 1 Sr at 2.71 Å
O ×1 at 0.6029 0.5910 0.9932; neighbours 1 O at 1.20 Å, 1 Sr at 3.12 Å
O ×1 at 0.4666 0.4084 0.4366; neighbours 1 O at 1.33 Å, 2 Ca at 2.52 Å, 1 Sr at 2.77 Å
O ×1 at 0.4251 0.4340 0.0271; neighbours 1 O at 1.20 Å, 1 Sr at 3.12 Å
Volume 238.7 Å³ per formula unit, formation energy -17.61 eV per formula unit

---

CaSc4Si4O14
Space group R3m (No. 160), 69 atoms in the conventional cell
Cell: a = 6.297 Å, c = 21.659 Å
Ca ×3 at 0.3333 0.6667 0.4175; neighbours 6 O at 2.32–2.35 Å
Sc ×9 at 0.5140 0.4860 0.5185; neighbours 7 O at 2.12–2.75 Å
Sc ×3 at 0.3333 0.6667 0.6581; neighbours 8 O at 2.01–2.89 Å
Si ×9 at 0.8363 0.1637 0.6361; neighbours 5 O at 1.65–1.75 Å
Si ×3 at 0.0000 0.0000 0.5033; neighbours 6 O at 1.74–1.93 Å
O ×9 at 0.5360 0.0719 0.6451; neighbours 2 Si at 1.69 Å, 2 Sc at 2.23–2.75 Å
O ×9 at 0.8652 0.7304 0.5613; neighbours 2 Si at 1.65–1.93 Å, 2 Sc at 2.17 Å
O ×9 at 0.7084 0.8542 0.4706; neighbours 1 Si at 1.74 Å, 2 Sc at 2.26 Å, 1 Ca at 2.35 Å
O ×9 at 0.1283 0.8717 0.6654; neighbours 2 Si at 1.75 Å, 1 Sc at 2.24 Å, 1 Ca at 2.32 Å
O ×3 at 0.3333 0.6667 0.5655; neighbours 4 Sc at 2.01–2.22 Å
O ×3 at 0.6667 0.3333 0.4580; neighbours 4 Sc at 2.12–2.89 Å
Volume 248.0 Å³ per formula unit, formation energy -72.57 eV per formula unit

---

TlCu3S2
Space group C2/m (No. 12), 24 atoms in the conventional cell
Cell: a = 14.508 Å, b = 3.825 Å, c = 8.234 Å, β = 111.77 °
Tl ×4 at 0.6395 0.5000 0.5478; neighbours 7 S at 3.20–3.45 Å
Cu ×4 at 0.5907 0.0000 0.1428; neighbours 3 S at 2.27–2.34 Å
Cu ×4 at 0.6858 0.0000 0.9287; neighbours 4 S at 2.25–2.74 Å
Cu ×4 at 0.9436 0.0000 0.1018; neighbours 3 S at 2.33–2.34 Å
S ×4 at 0.5214 0.0000 0.7251; neighbours 4 Cu at 2.27–2.35 Å, 4 Tl at 3.20–3.25 Å
S ×4 at 0.6887 0.5000 0.1692; neighbours 6 Cu at 2.25–2.74 Å, 3 Tl at 3.32–3.45 Å
Volume 106.1 Å³ per formula unit, formation energy -1.90 eV per formula unit